## Polymorphs of LaNO4 (calculated, from a machine-learned potential, ±0.9 kcal/mol)

a) Pmmn, 75.9 Å³ per formula unit, energy above the lowest 0.0 kcal/mol
   La: 9 O at 2.39–2.77 Å
   N: 3 O at 1.22–1.26 Å
   O: 1 N at 1.22 Å, 1 La at 2.77 Å
   O: 4 La at 2.39–2.50 Å
   O: 1 N at 1.26 Å, 2 La at 2.69 Å
b) P2_1/c, 78.0 Å³ per formula unit, energy above the lowest 5.8 kcal/mol
   La: 11 O at 2.26–3.37 Å
   N: 3 O at 1.24–1.26 Å
   O: 1 N at 1.26 Å, 3 La at 2.71–3.11 Å
   O: 1 N at 1.25 Å, 2 La at 2.72–3.02 Å
   O: 1 N at 1.24 Å, 3 La at 2.78–3.37 Å
   O: 3 La at 2.26–2.37 Å


## Polymorphs of LaNbO4

1) I4_1/a, 83.6 Å³ per formula unit, energy above the lowest 0.9 kcal/mol; a = 5.381 Å, c = 11.553 Å; origin choice 2
   La (0.000, 0.750, 0.375): 8 O at 2.49 Å
   Nb (0.500, 0.250, 0.375): 4 O at 1.86 Å
   O (0.662, 0.493, 0.289): 1 Nb at 1.86 Å, 2 La at 2.49 Å

2) C2/c, 81.9 Å³ per formula unit, energy above the lowest 0.0 kcal/mol; a = 7.263 Å, b = 11.434 Å, c = 5.160 Å, β = 130.1 °
   La (0.500, 0.870, 0.750): 8 O at 2.44–2.55 Å
   Nb (0.000, 0.900, 0.750): 6 O at 1.85–2.43 Å
   O (0.235, 0.968, 0.192): 2 Nb at 1.92–2.43 Å, 2 La at 2.47–2.55 Å
   O (0.148, 0.796, 0.660): 1 Nb at 1.85 Å, 2 La at 2.44–2.51 Å


## Polymorphs of LaNi2Sn2 (±0.8 kcal/mol)

a) P4/nmm, 99.9 Å³ per formula unit, relative energy 0.0 kcal/mol
   La: 9 Ni at 3.31–3.92 Å, 9 Sn at 3.35–3.73 Å, 4 La at 4.43 Å
   Ni: 4 Sn at 2.55 Å, 4 La at 3.31 Å
   Ni: 5 Sn at 2.52–2.57 Å, 5 La at 3.40–3.92 Å
   Sn: 4 Ni at 2.57 Å, 4 Sn at 3.13 Å, 4 La at 3.43 Å
   Sn: 5 Ni at 2.52–2.55 Å, 5 La at 3.35–3.73 Å
b) I4/mmm, 102.1 Å³ per formula unit, relative energy 4.5 kcal/mol
   La: 8 Ni at 3.42 Å, 10 Sn at 3.44–3.79 Å, 4 La at 4.42 Å
   Ni: 4 Sn at 2.51 Å, 4 La at 3.42 Å
   Sn: 4 Ni at 2.51 Å, 1 Sn at 2.86 Å, 5 La at 3.44–3.79 Å